## Crystal structures (computed, machine-learned potential, ±0.03 eV/atom)

NaNO2
Space group P2_1/m (No. 11), 8 atoms in the conventional cell
Cell: a = 3.565 Å, b = 5.359 Å, c = 5.516 Å, β = 90.79 °
Na ×2; neighbours 6 O at 2.41–2.54 Å
N ×2; neighbours 2 O at 1.25 Å
O ×4; neighbours 1 N at 1.25 Å, 3 Na at 2.41–2.54 Å
Volume 52.7 Å³ per formula unit, formation energy -0.946 eV/atom

LiV2O2F3
Space group C2/c (No. 15), 32 atoms in the conventional cell
Cell: a = 10.181 Å, b = 5.134 Å, c = 7.047 Å, β = 112.51 °
Li ×4; neighbours 4 F at 2.03 Å, 2 O at 2.10 Å
V ×8; neighbours 3 O at 1.93–1.99 Å, 3 F at 1.96–2.07 Å, 1 V at 2.66 Å
O ×8; neighbours 3 V at 1.93–1.99 Å, 1 Li at 2.10 Å
F ×8; neighbours 2 V at 1.96–2.01 Å, 1 Li at 2.05 Å
F ×4; neighbours 2 Li at 2.03 Å, 2 V at 2.07 Å
Volume 85.1 Å³ per formula unit, formation energy -2.836 eV/atom